# Solid-state reactions, energies at 0 K (calculated)

3 CdS + Y2Se3 -> 3 CdSe + Y2S3   −21 ± 8 kcal/mol
YCl3 + NdI3 -> YI3 + NdCl3   −14 ± 1.3 kcal/mol
6 KI + Y2Te3 -> 3 K2Te + 2 YI3   118 ± 12 kcal/mol
2 LiCl + SrSe -> Li2Se + SrCl2   5 ± 4 kcal/mol
3 Rb2S + Al2Se3 -> 3 Rb2Se + Al2S3   −39 ± 10 kcal/mol
Na2O + ZnSe -> Na2Se + ZnO   −30 ± 3 kcal/mol
Li2Se + CaTe -> Li2Te + CaSe   −2 ± 3 kcal/mol
2 Ga2Te3 + 3 ZrBr4 -> 4 GaBr3 + 3 ZrTe2   24 ± 17 kcal/mol
3 ZnCl2 + Cd3N2 -> Zn3N2 + 3 CdCl2   −42 ± 11 kcal/mol
3 KI + NdF3 -> 3 KF + NdI3   93 ± 1.7 kcal/mol

* * *

# Lowest-energy products of mixtures of solids, 0 K

CdS + SnS: no products of lower energy found
ZrBr4 + 2 Sr ⟶ Zr + 2 SrBr2   −723 ± 13 kJ/mol
HoN + ErN: no products of lower energy found
2 BiCl3 + 3 Eu ⟶ 2 Bi + 3 EuCl2   −1700 ± 20 kJ/mol

* * *

CdS + Ir: no products of lower energy found

2 NbCl5 + SnCl2 → 2 NbCl4 + SnCl4
Formation energies (kJ/mol): NbCl5 -809.8; SnCl2 -334.0; NbCl4 -705.2; SnCl4 -547.4.
ΔE = 2×(-705.2) + 1×(-547.4) − 2×(-809.8) − 1×(-334.0) ≈ -4 ± 10 kJ/mol

NiO + Sb2O3 → NiSb2O4
Formation energies (kJ/mol): NiO -237; Sb2O3 -715; NiSb2O4 -976.
ΔE = 1×(-976) − 1×(-237) − 1×(-715) = -24 ± 11 kJ/mol

ZrTe2 + PdTe2: no products of lower energy found